# Crystal structures (computed, ±0.03 eV/atom)

### Li3FeP2O8
Space group P-1 (No. 2), 56 atoms in the conventional cell
Cell: a = 4.847 Å, b = 8.152 Å, c = 15.478 Å, α = 78.35 °, β = 88.02 °, γ = 89.90 °
Li ×2 at 0.5650 0.2375 0.9859
Li ×2 at 0.7503 0.0664 0.5951
Li ×2 at 0.4789 0.3398 0.5088
Li ×2 at 0.0820 0.2331 0.9676
Li ×2 at 0.7922 0.4848 0.2712
Li ×2 at 0.6928 0.4069 0.8434
Fe ×2 at 0.2418 0.2589 0.2460
Fe ×2 at 0.2069 0.1258 0.7243
P ×2 at 0.7332 0.1397 0.3852
P ×2 at 0.6994 0.0271 0.8631
P ×2 at 0.7651 0.4170 0.1089
P ×2 at 0.7212 0.3918 0.6552
O ×2 at 0.4468 0.1348 0.3448
O ×2 at 0.8771 0.9657 0.7874
O ×2 at 0.3070 0.1034 0.0534
O ×2 at 0.1336 0.0318 0.6213
O ×2 at 0.6981 0.1634 0.4784
O ×2 at 0.8233 0.1892 0.8795
O ×2 at 0.9184 0.2746 0.3286
O ×2 at 0.4055 0.0648 0.8275
O ×2 at 0.5561 0.3018 0.1707
O ×2 at 0.8358 0.3445 0.0298
O ×2 at 0.0157 0.3356 0.6881
O ×2 at 0.5513 0.2291 0.6576
O ×2 at 0.2791 0.5104 0.4378
O ×2 at 0.3516 0.4057 0.9110
O ×2 at 0.0217 0.4272 0.1660
O ×2 at 0.4005 0.5083 0.2784
Volume 149.6 Å³ per formula unit, formation energy −2.453 eV/atom

### Li3Fe2P3O12
Space group P-1 (No. 2), 40 atoms in the conventional cell
Cell: a = 8.252 Å, b = 8.280 Å, c = 8.778 Å, α = 89.91 °, β = 62.69 °, γ = 60.16 °
Li ×2 at 0.9271 0.2359 0.6417
Li ×2 at 0.1680 0.5919 0.7183
Li ×2 at 0.4047 0.9187 0.8647
Fe ×2 at 0.6984 0.6480 0.9613
Fe ×2 at 0.7053 0.1495 0.4345
P ×2 at 0.2103 0.2490 0.7524
P ×2 at 0.4869 0.4662 0.2576
P ×2 at 0.7886 0.9587 0.7586
O ×2 at 0.0215 0.4634 0.8121
O ×2 at 0.6054 0.2569 0.2654
O ×2 at 0.3319 0.5024 0.1922
O ×2 at 0.7137 0.8189 0.7935
O ×2 at 0.3397 0.6101 0.4474
O ×2 at 0.8572 0.8795 0.2870
O ×2 at 0.6647 0.5016 0.1389
O ×2 at 0.2644 0.1953 0.8983
O ×2 at 0.0116 0.8660 0.7415
O ×2 at 0.4083 0.2222 0.5851
O ×2 at 0.8147 0.0016 0.5818
O ×2 at 0.6245 0.1495 0.9130
Volume 220.9 Å³ per formula unit, formation energy −2.407 eV/atom

### Li5Fe4P8O28
Space group P1 (No. 1), 90 atoms in the conventional cell
Cell: a = 9.562 Å, b = 9.611 Å, c = 10.901 Å, α = 90.13 °, β = 101.23 °, γ = 90.57 °
Li: neighbours 4 to 5 O at 1.73–2.46 Å
Fe: neighbours 5 to 6 O at 1.84–2.44 Å
P: neighbours 4 O at 1.45–1.63 Å
O: neighbours 1 to 2 P at 1.45–1.63 Å, 0 to 2 Li at 1.73–2.46 Å, 0 to 2 Fe at 1.84–2.44 Å
Volume 491.3 Å³ per formula unit, formation energy −2.378 eV/atom

### LiFePO4
Space group P6_422 (No. 181), 84 atoms in the conventional cell
Cell: a = 10.356 Å, c = 12.578 Å
Li ×6 at 0.5000 0.5000 0.3462
Li ×3 at 0.5000 0.5000 0.6667
Li ×3 at 0.0000 0.0000 0.5000
Fe ×6 at 0.7461 0.7461 0.1667
Fe ×6 at 0.7545 0.5091 0.5000
P ×6 at 0.7602 0.7602 0.6667
P ×6 at 0.7532 0.5064 0.0000
O ×12 at 0.8768 0.8157 0.7553
O ×12 at 0.6971 0.6002 0.0569
O ×12 at 0.7251 0.6069 0.6228
O ×12 at 0.6256 0.4179 0.9225
Volume 97.3 Å³ per formula unit, formation energy −2.267 eV/atom

### Li2FeP4O12
Space group P4/nbm (No. 125), 38 atoms in the conventional cell, origin choice 2
Cell: a = 9.201 Å, c = 4.533 Å
Li ×4 at 0.5000 0.5000 0.5000
Fe ×2 at 0.7500 0.7500 0.5000
P ×8 at 0.2500 0.5265 0.0000
O ×16 at 0.8235 0.5502 0.2462
O ×8 at 0.3638 0.6362 0.8477
Volume 191.9 Å³ per formula unit, formation energy −2.424 eV/atom

### Li4FeP2O9
Space group P2/c (No. 13), 160 atoms in the conventional cell
Cell: a = 12.440 Å, b = 7.081 Å, c = 18.910 Å, β = 96.70 °
Li ×4 at 0.5960 0.5029 0.4481
Li ×4 at 0.5826 0.2541 0.3342
Li ×4 at 0.6038 0.0107 0.2012
Li ×4 at 0.6138 0.7927 0.0535
Li ×4 at 0.7802 0.8163 0.4694
Li ×4 at 0.8064 0.9580 0.3362
Li ×4 at 0.8083 0.5638 0.3434
Li ×4 at 0.7937 0.0204 0.1398
Li ×4 at 0.0177 0.2511 0.3590
Li ×2 at 0.0000 0.5716 0.2500
Li ×2 at 0.0000 0.0000 0.0000
Fe ×4 at 0.5984 0.5330 0.1973
Fe ×4 at 0.7966 0.5156 0.0964
Fe ×2 at 0.0000 0.5000 0.0000
P ×4 at 0.6005 0.7975 0.3331
P ×4 at 0.5992 0.2371 0.0667
P ×4 at 0.7940 0.2635 0.4500
P ×4 at 0.8027 0.2837 0.2423
P ×4 at 0.0124 0.7973 0.3724
O ×4 at 0.5256 0.6519 0.3640
O ×2 at 0.5000 0.4219 0.2500
O ×4 at 0.4958 0.2686 0.0179
O ×4 at 0.5533 0.9947 0.3319
O ×4 at 0.5790 0.3053 0.1427
O ×4 at 0.6123 0.7559 0.2532
O ×4 at 0.6449 0.0391 0.0798
O ×4 at 0.7110 0.7748 0.3758
O ×4 at 0.6926 0.3221 0.4035
O ×4 at 0.7185 0.4291 0.2617
O ×4 at 0.6872 0.6264 0.1377
O ×4 at 0.6868 0.3574 0.0342
O ×4 at 0.7586 0.0832 0.2468
O ×4 at 0.8348 0.0643 0.4391
O ×4 at 0.7716 0.7181 0.0290
O ×4 at 0.8206 0.3052 0.1624
O ×4 at 0.8825 0.4085 0.4335
O ×4 at 0.9062 0.3275 0.2893
O ×4 at 0.9099 0.7721 0.3217
O ×4 at 0.9052 0.6599 0.1558
O ×4 at 0.9018 0.4001 0.0531
O ×4 at 0.9911 0.7455 0.4497
O ×4 at 0.9422 0.9970 0.1219
Volume 165.4 Å³ per formula unit, formation energy −2.356 eV/atom

### LiFe4P3O12
Space group C2/c (No. 15), 80 atoms in the conventional cell
Cell: a = 11.605 Å, b = 12.920 Å, c = 6.496 Å, β = 115.06 °
Li ×4 at 0.5000 0.5273 0.7500
Fe ×8 at 0.7913 0.1550 0.8797
Fe ×4 at 0.5000 0.7699 0.7500
Fe ×4 at 0.5000 0.9959 0.7500
P ×4 at 0.5000 0.2016 0.7500
P ×8 at 0.7814 0.1111 0.3808
O ×8 at 0.8443 0.0056 0.3927
O ×8 at 0.6040 0.1230 0.7612
O ×8 at 0.4622 0.2657 0.5345
O ×8 at 0.7858 0.8192 0.6955
O ×8 at 0.6475 0.6612 0.8824
O ×8 at 0.3619 0.8978 0.6638
Volume 220.6 Å³ per formula unit, formation energy −2.196 eV/atom

### Li3Fe3P4O16
Space group C2/c (No. 15), 104 atoms in the conventional cell
Cell: a = 18.907 Å, b = 6.353 Å, c = 10.464 Å, β = 91.80 °
Li ×4 at 0.5000 0.9608 0.2500
Li ×8 at 0.4333 0.4021 0.4485
Fe ×8 at 0.3463 0.9762 0.7582
Fe ×4 at 0.2500 0.7500 0.5000
P ×8 at 0.3001 0.4771 0.7485
P ×8 at 0.4185 0.8386 0.5055
O ×8 at 0.3472 0.6618 0.7868
O ×8 at 0.1493 0.7944 0.4987
O ×8 at 0.0203 0.1951 0.0175
O ×8 at 0.3443 0.2841 0.7255
O ×8 at 0.4137 0.9906 0.8994
O ×8 at 0.2570 0.9444 0.6467
O ×8 at 0.2465 0.5198 0.6345
O ×8 at 0.0767 0.5490 0.3633
Volume 314.1 Å³ per formula unit, formation energy −2.339 eV/atom


# Crystal structure (±3 kJ/mol per atom)

### Li6Fe3P8O29
Space group Cc (No. 9), 184 atoms in the conventional cell
Cell: a = 17.007 Å, b = 9.751 Å, c = 13.600 Å, β = 91.98 °
Li ×4 at 0.3927 0.6947 0.0659; neighbours 4 O at 1.93–2.15 Å
Li ×4 at 0.3416 0.9912 0.3720; neighbours 4 O at 1.93–2.09 Å
Li ×4 at 0.1509 0.9365 0.5670; neighbours 4 O at 1.93–2.07 Å
Li ×4 at 0.3506 0.4423 0.9367; neighbours 4 O at 1.84–2.09 Å
Li ×4 at 0.1129 0.1973 0.4386; neighbours 4 O at 1.84–2.08 Å
Li ×4 at 0.0500 0.2734 0.9339; neighbours 4 O at 1.87–2.09 Å
Fe ×4 at 0.0009 0.4357 0.7454; neighbours 6 O at 1.90–2.07 Å
Fe ×4 at 0.2826 0.7063 0.2526; neighbours 6 O at 1.80–2.09 Å
Fe ×4 at 0.2143 0.7902 0.7522; neighbours 6 O at 1.90–2.07 Å
P ×4 at 0.4539 0.7683 0.3317; neighbours 4 O at 1.47–1.59 Å
P ×4 at 0.3855 0.7171 0.8414; neighbours 4 O at 1.49–1.59 Å
P ×4 at 0.3274 0.9931 0.1263; neighbours 4 O at 1.52–1.56 Å
P ×4 at 0.3314 0.4239 0.1599; neighbours 4 O at 1.47–1.59 Å
P ×4 at 0.1675 0.9202 0.3459; neighbours 4 O at 1.49–1.58 Å
P ×4 at 0.1176 0.2135 0.6608; neighbours 4 O at 1.49–1.60 Å
P ×4 at 0.1694 0.5088 0.8765; neighbours 4 O at 1.52–1.58 Å
P ×4 at 0.0427 0.2744 0.1531; neighbours 4 O at 1.49–1.60 Å
O ×4 at 0.4820 0.7123 0.2289; neighbours 2 P at 1.59 Å
O ×4 at 0.0028 0.2511 0.0551; neighbours 1 P at 1.49 Å, 2 Li at 1.87–1.96 Å
O ×4 at 0.4626 0.7965 0.8402; neighbours 1 P at 1.52 Å, 1 Li at 1.94 Å, 1 Fe at 2.00 Å
O ×4 at 0.3893 0.6156 0.7500; neighbours 2 P at 1.59 Å
O ×4 at 0.3668 0.6100 0.5657; neighbours 1 P at 1.47 Å, 1 Li at 1.84 Å
O ×4 at 0.3716 0.6996 0.3380; neighbours 1 P at 1.56 Å, 1 Fe at 1.88 Å, 1 Li at 1.97 Å
O ×4 at 0.4407 0.9231 0.3226; neighbours 1 P at 1.53 Å, 1 Li at 1.95 Å, 1 Fe at 2.03 Å
O ×4 at 0.4015 0.9263 0.6569; neighbours 1 P at 1.53 Å, 1 Fe at 2.04 Å
O ×4 at 0.3314 0.8419 0.1523; neighbours 1 P at 1.52 Å, 1 Fe at 2.09 Å, 1 Li at 2.15 Å
O ×4 at 0.3178 0.8183 0.8231; neighbours 1 P at 1.53 Å, 1 Fe at 2.00 Å, 1 Li at 2.01 Å
O ×4 at 0.3383 0.0083 0.0135; neighbours 1 P at 1.56 Å, 1 Li at 1.93 Å
O ×4 at 0.2502 0.8619 0.3242; neighbours 1 P at 1.55 Å, 1 Fe at 1.90 Å, 1 Li at 2.09 Å
O ×4 at 0.2515 0.9396 0.6566; neighbours 1 P at 1.52 Å, 1 Li at 2.07 Å, 1 Fe at 2.07 Å
O ×4 at 0.3768 0.3670 0.4320; neighbours 1 P at 1.49 Å, 2 Li at 1.91 Å
O ×4 at 0.3274 0.4162 0.6660; neighbours 1 P at 1.56 Å, 1 Fe at 1.86 Å, 1 Li at 2.09 Å
O ×4 at 0.1741 0.9253 0.8508; neighbours 1 P at 1.51 Å, 1 Li at 2.01 Å, 1 Fe at 2.01 Å
O ×4 at 0.1296 0.8697 0.0709; neighbours 1 P at 1.49 Å, 2 Li at 1.93 Å
O ×4 at 0.1121 0.8875 0.2529; neighbours 2 P at 1.58–1.60 Å
O ×4 at 0.2524 0.3615 0.1797; neighbours 1 P at 1.51 Å, 1 Fe at 1.90 Å
O ×4 at 0.2460 0.4399 0.8511; neighbours 1 P at 1.52 Å, 1 Fe at 2.07 Å, 1 Li at 2.09 Å
O ×4 at 0.1894 0.3080 0.6859; neighbours 1 P at 1.56 Å, 1 Fe at 1.80 Å
O ×4 at 0.1333 0.1396 0.9355; neighbours 1 P at 1.49 Å, 2 Li at 1.93–1.95 Å
O ×4 at 0.1183 0.1918 0.1667; neighbours 1 P at 1.52 Å, 1 Li at 1.94 Å, 1 Fe at 1.98 Å
O ×4 at 0.1682 0.3397 0.3506; neighbours 1 P at 1.52 Å, 1 Fe at 2.02 Å, 1 Li at 2.08 Å
O ×4 at 0.1544 0.5070 0.4902; neighbours 1 P at 1.58 Å
O ×4 at 0.0953 0.4284 0.8460; neighbours 1 P at 1.53 Å, 1 Fe at 2.07 Å, 1 Li at 2.09 Å
O ×4 at 0.0446 0.2989 0.6601; neighbours 1 P at 1.49 Å, 1 Fe at 1.93 Å
O ×4 at 0.0070 0.2213 0.4122; neighbours 1 P at 1.47 Å, 1 Li at 1.84 Å
O ×4 at 0.0557 0.4225 0.1809; neighbours 1 P at 1.51 Å, 1 Fe at 1.90 Å
Volume 563.5 Å³ per formula unit, formation energy -10096 kJ/mol